Relaxed crystal structures (calculated, ±0.05 eV/atom)

### YCd3
Space group Cmcm (No. 63), 16 atoms in the conventional cell
Cell: a = 6.637 Å, b = 11.156 Å, c = 4.884 Å
Y ×4 at 0.0000 0.1569 0.7500; neighbours 12 Cd at 3.13–3.32 Å, 6 Y at 4.27–4.61 Å
Cd ×8 at 0.2682 0.0845 0.2500; neighbours 8 Cd at 3.03–3.56 Å, 4 Y at 3.13–3.27 Å
Cd ×4 at 0.0000 0.6664 0.7500; neighbours 8 Cd at 3.03–3.30 Å, 4 Y at 3.14–3.32 Å
Volume 90.4 Å³ per formula unit, formation energy -0.315 eV/atom

### Y2ZnCd
Space group Fm-3m (No. 225), 16 atoms in the conventional cell
Cell: a = 7.283 Å
Y ×8 at 0.7500 0.2500 0.7500; neighbours 4 Cd at 3.15 Å, 4 Zn at 3.15 Å, 6 Y at 3.64 Å
Zn ×4 at 0.5000 0.5000 0.0000; neighbours 8 Y at 3.15 Å
Cd ×4 at 0.0000 0.0000 0.5000; neighbours 8 Y at 3.15 Å
Volume 96.6 Å³ per formula unit, formation energy -0.359 eV/atom
Same arrangement of atoms: Ac2CdTl, Ti2NiAl, MgY2Hg, Y2CuZn

### YZn2Cd
Space group Fm-3m (No. 225), 16 atoms in the conventional cell
Cell: a = 6.739 Å
Y ×4 at 0.0000 0.5000 0.0000; neighbours 8 Zn at 2.92 Å, 6 Cd at 3.37 Å
Zn ×8 at 0.2500 0.7500 0.7500; neighbours 4 Cd at 2.92 Å, 4 Y at 2.92 Å
Cd ×4 at 0.5000 0.5000 0.0000; neighbours 8 Zn at 2.92 Å, 6 Y at 3.37 Å
Volume 76.5 Å³ per formula unit, formation energy -0.326 eV/atom
Same arrangement of atoms: GdDyIn2, SmTmTl2, NaCaAu2, NdEuAg2

### YbCd3
Space group Fm-3m (No. 225), 16 atoms in the conventional cell
Cell: a = 7.123 Å
Yb ×4 at 0.0000 0.5000 0.5000; neighbours 14 Cd at 3.08–3.56 Å
Cd ×8 at 0.7500 0.7500 0.2500; neighbours 10 Cd at 3.08–3.56 Å, 4 Yb at 3.08 Å
Cd ×4 at 0.0000 0.0000 0.5000; neighbours 8 Cd at 3.08 Å, 6 Yb at 3.56 Å
Volume 90.4 Å³ per formula unit, formation energy -0.254 eV/atom
Same arrangement of atoms: Rb3Os, Fe3Cu, W3Si, TaW3

### YbCd3
Space group P6_3/mmc (No. 194), 8 atoms in the conventional cell
Cell: a = 6.600 Å, c = 4.994 Å
Yb ×2 at 0.6667 0.3333 0.2500; neighbours 12 Cd at 3.19–3.30 Å, 6 Yb at 4.56 Å
Cd ×6 at 0.3192 0.1596 0.7500; neighbours 8 Cd at 3.09–3.44 Å, 4 Yb at 3.19–3.30 Å
Volume 94.2 Å³ per formula unit, formation energy -0.245 eV/atom
Same arrangement of atoms: WTc3, AcSc3, HoCd3

### YbCd
Space group Pm-3m (No. 221), 2 atoms in the conventional cell
Cell: a = 3.776 Å
Yb ×1 at 0.0000 0.0000 0.0000; neighbours 8 Cd at 3.27 Å, 6 Yb at 3.78 Å
Cd ×1 at 0.5000 0.5000 0.5000; neighbours 8 Yb at 3.27 Å
Volume 53.8 Å³ per formula unit, formation energy -0.334 eV/atom
Same arrangement of atoms: MgNd, GdAu, TmTe, BeCu

### Zr3Cd2
Space group Immm (No. 71), 10 atoms in the conventional cell
Cell: a = 3.246 Å, b = 4.144 Å, c = 16.127 Å
Zr ×2 at 0.5000 0.0000 0.0000; neighbours 12 Zr at 3.10–4.14 Å, 2 Cd at 3.27 Å
Zr ×4 at 0.5000 0.0000 0.6010; neighbours 9 Zr at 3.10–4.14 Å, 5 Cd at 3.10–3.17 Å
Cd ×4 at 0.0000 0.5000 0.7025; neighbours 6 Cd at 3.05–3.25 Å, 6 Zr at 3.10–3.27 Å
Volume 108.4 Å³ per formula unit, formation energy -0.060 eV/atom

### ZrCd
Space group P4/nmm (No. 129), 4 atoms in the conventional cell, origin choice 2
Cell: a = 3.139 Å, c = 8.689 Å
Zr ×2 at 0.2500 0.2500 0.8696; neighbours 4 Cd at 3.13 Å, 8 Zr at 3.14–3.17 Å
Cd ×2 at 0.2500 0.2500 0.3838; neighbours 8 Cd at 3.00–3.14 Å, 4 Zr at 3.13 Å
Volume 42.8 Å³ per formula unit, formation energy -0.143 eV/atom
Same arrangement of atoms: HfCd, TiAg